AOs2 in P6_3/mmc (No. 194): A = Sc, Y and La (calculated, ±5 kJ/mol per atom)

compound,a (Å),c (Å),volume per formula unit (Å³),A–Os distance (Å),energy of formation (kJ/mol)
ScOs2,5.173,8.508,49.3,3.02,-99
YOs2,5.285,8.797,53.2,3.10,-80
LaOs2,5.376,9.130,57.1,3.16,4